# Crystal structures (computed, ±0.05 eV/atom)

Mg6ZrSn
Space group Amm2 (No. 38), 16 atoms in the conventional cell
Cell: a = 4.967 Å, b = 6.453 Å, c = 11.013 Å
Mg ×4 at 0.0000 0.2435 0.0798
Mg ×2 at 0.0000 0.5000 0.8348
Mg ×4 at 0.5000 0.2521 0.9176
Mg ×2 at 0.5000 0.5000 0.6689
Zr ×2 at 0.0000 0.5000 0.3298
Sn ×2 at 0.5000 0.5000 0.1719
Volume 176.5 Å³ per formula unit, formation energy -0.050 eV/atom

Mg14ZrSn
Space group Amm2 (No. 38), 32 atoms in the conventional cell
Cell: a = 10.325 Å, b = 6.222 Å, c = 11.111 Å
Mg ×2 at 0.0000 0.5000 0.6682
Mg ×2 at 0.0000 0.0000 0.6684
Mg ×4 at 0.5000 0.7525 0.4181
Mg ×4 at 0.0000 0.7496 0.4182
Mg ×8 at 0.2500 0.7457 0.5823
Mg ×4 at 0.2498 0.0000 0.3299
Mg ×4 at 0.2507 0.5000 0.3325
Zr ×2 at 0.5000 0.5000 0.6690
Sn ×2 at 0.5000 0.0000 0.6670
Volume 356.9 Å³ per formula unit, formation energy -0.032 eV/atom

Mg14ZrSn
Space group P-6m2 (No. 187), 16 atoms in the conventional cell
Cell: a = 6.363 Å, c = 10.227 Å
Mg ×3 at 0.0075 0.5037 0.0000
Mg ×3 at 0.9959 0.4979 0.5000
Mg ×6 at 0.1623 0.8377 0.2494
Mg ×2 at 0.6667 0.3333 0.2425
Zr ×1 at 0.0000 0.0000 0.0000
Sn ×1 at 0.0000 0.0000 0.5000
Volume 358.6 Å³ per formula unit, formation energy -0.018 eV/atom